Crystal structures (computed, machine-learned potential, ±0.05 eV/atom)

BaYMn2O5
Space group P4/mmm (No. 123), 9 atoms in the conventional cell
Cell: a = 3.910 Å, c = 7.577 Å
Ba ×1 at 0.0000 0.0000 0.0000; neighbours 12 O at 2.76–3.09 Å
Y ×1 at 0.0000 0.0000 0.5000; neighbours 8 O at 2.40 Å
Mn ×2 at 0.5000 0.5000 0.7329; neighbours 5 O at 1.99–2.02 Å
O ×1 at 0.5000 0.5000 0.0000; neighbours 2 Mn at 2.02 Å, 4 Ba at 2.76 Å
O ×4 at 0.5000 0.0000 0.6846; neighbours 2 Mn at 1.99 Å, 2 Y at 2.40 Å, 2 Ba at 3.09 Å
Volume 115.8 Å³ per formula unit, formation energy -2.848 eV/atom

---

Na3TiU6F30
Space group C2/c (No. 15), 160 atoms in the conventional cell
Cell: a = 17.042 Å, b = 9.827 Å, c = 12.940 Å, β = 90.08 °
Na ×8 at 0.6664 0.0004 0.8381; neighbours 6 F at 2.26–2.33 Å
Na ×4 at 0.5000 0.5000 0.0000; neighbours 12 F at 2.55–2.67 Å
U ×8 at 0.8370 0.2381 0.8986; neighbours 9 F at 2.28–2.40 Å
U ×8 at 0.9624 0.6365 0.8985; neighbours 9 F at 2.27–2.40 Å
U ×8 at 0.7011 0.6259 0.8980; neighbours 9 F at 2.26–2.40 Å
Ti ×4 at 0.5000 0.4988 0.7500; neighbours 6 F at 1.91–1.98 Å
F ×8 at 0.7825 0.0855 0.7833; neighbours 1 Na at 2.26 Å, 2 U at 2.31–2.40 Å
F ×8 at 0.5656 0.1314 0.7830; neighbours 1 Na at 2.26 Å, 2 U at 2.31–2.40 Å
F ×8 at 0.6529 0.7838 0.7829; neighbours 1 Na at 2.26 Å, 2 U at 2.30–2.40 Å
F ×8 at 0.8457 0.0353 0.9840; neighbours 2 U at 2.28–2.34 Å, 1 Na at 2.66 Å
F ×8 at 0.5599 0.2496 0.9813; neighbours 2 U at 2.27–2.35 Å, 1 Na at 2.67 Å
F ×8 at 0.5952 0.7146 0.9792; neighbours 2 U at 2.26–2.37 Å, 1 Na at 2.67 Å
F ×8 at 0.7923 0.3269 0.0528; neighbours 2 U at 2.31–2.38 Å, 1 Na at 2.32 Å
F ×8 at 0.9407 0.5256 0.0530; neighbours 2 U at 2.31–2.38 Å, 1 Na at 2.32 Å
F ×8 at 0.7667 0.6476 0.0525; neighbours 2 U at 2.30–2.38 Å, 1 Na at 2.33 Å
F ×8 at 0.9479 0.1329 0.8414; neighbours 1 Ti at 1.98 Å, 1 U at 2.28 Å, 1 Na at 2.59 Å
F ×8 at 0.9590 0.8581 0.8440; neighbours 1 Ti at 1.97 Å, 1 U at 2.29 Å, 1 Na at 2.55 Å
F ×8 at 0.5899 0.5087 0.8373; neighbours 1 Ti at 1.91 Å, 1 U at 2.35 Å, 1 Na at 2.61 Å
F ×8 at 0.9133 0.4265 0.8639; neighbours 2 U at 2.27–2.31 Å
F ×8 at 0.8301 0.6590 0.8638; neighbours 2 U at 2.27–2.31 Å
F ×8 at 0.7560 0.4168 0.8637; neighbours 2 U at 2.28–2.30 Å
Volume 541.7 Å³ per formula unit, formation energy -3.840 eV/atom

---

Dy3VH3O8
Space group P2_1/m (No. 11), 30 atoms in the conventional cell
Cell: a = 5.563 Å, b = 10.396 Å, c = 5.928 Å, β = 105.44 °
Dy ×4 at 0.3188 0.9657 0.6963; neighbours 7 O at 2.22–2.46 Å
Dy ×2 at 0.2121 0.7500 0.2195; neighbours 8 O at 2.30–2.61 Å
V ×2 at 0.7947 0.7500 0.5475; neighbours 5 O at 1.69–1.96 Å
H ×4 at 0.1629 0.0498 0.0862; neighbours 1 O at 0.97 Å
H ×2 at 0.1985 0.7500 0.8167; neighbours 1 O at 0.97 Å
O ×4 at 0.9879 0.8738 0.4178; neighbours 1 V at 1.96 Å, 3 Dy at 2.32–2.35 Å
O ×4 at 0.5262 0.8694 0.4585; neighbours 1 V at 1.91 Å, 3 Dy at 2.22–2.30 Å
O ×4 at 0.2677 0.9797 0.0633; neighbours 1 H at 0.97 Å, 3 Dy at 2.27–2.61 Å
O ×2 at 0.9033 0.7500 0.8426; neighbours 1 V at 1.69 Å, 1 Dy at 2.43 Å
O ×2 at 0.3796 0.7500 0.8718; neighbours 1 H at 0.97 Å, 3 Dy at 2.46–2.48 Å
Volume 165.2 Å³ per formula unit, formation energy -2.807 eV/atom